## A2AgX, space group Fm-3m: lattice parameter a in Å (computed, ±0.7%)

A \ X,Ga,In,Tl
La,7.56,,7.75
Pr,7.39,7.59,7.60
Nd,7.35,,7.56
Pm,7.31,7.51,7.52
Dy,7.14,7.34,7.36
Ho,7.11,7.30,


## Ag3G in P6_3/mmc (No. 194): G = Zn, Cd and Hg (±0.05 eV per atom)

compound  a (Å)  c (Å)  volume per formula unit (Å³)  energy of formation (eV per formula unit)
Ag3Zn     5.669  4.637  64.5                          -0.16
Ag3Cd     5.803  4.759  69.4                          -0.27
Ag3Hg     5.820  4.774  70.0                          -0.18


## AgT3 in I4/mmm (No. 139): T = Ga, In and Tl

compound  a (Å)  c (Å)  volume per formula unit (Å³)  formation energy from the elements (eV per formula unit)
AgGa3     4.126  8.177  69.6                          0.23
AgIn3     4.480  8.956  89.9                          0.11
AgTl3     4.614  9.123  97.1                          0.44


## A2AgX, space group Fm-3m: volume per formula unit in Å³ (±2%)

| A \ X | Zn | Cd | Hg |
| --- | --- | --- | --- |
| La | 107.5 | 113.9 | 111.8 |
| Pr | 100.7 | 107.0 |  |
| Nd |  | 105.3 | 103.5 |
| Pm | 97.3 |  | 101.8 |
| Tm | 88.0 |  | 92.2 |


## Relaxed crystal structures (±5 kJ/mol per atom)

### TbAgGa
Space group C2/m (No. 12), 12 atoms in the conventional cell
Cell: a = 10.379 Å, b = 4.518 Å, c = 7.140 Å, β = 131.96 °
Tb ×4 at 0.4629 0.0000 0.7076
Ga ×4 at 0.1594 0.0000 0.1171
Ag ×4 at 0.3274 0.5000 0.2750
Volume 62.2 Å³ per formula unit, formation energy -151 kJ/mol

---

### Y3Ag3Ga8
Space group Immm (No. 71), 28 atoms in the conventional cell
Cell: a = 4.260 Å, b = 9.512 Å, c = 12.765 Å
Y ×2 at 0.5000 0.5000 0.5000
Y ×4 at 0.0000 0.0000 0.7000
Ga ×8 at 0.5000 0.1308 0.1582
Ga ×8 at 0.5000 0.2170 0.3586
Ag ×4 at 0.0000 0.8046 0.5000
Ag ×2 at 0.5000 0.0000 0.5000
Volume 258.6 Å³ per formula unit, formation energy -716 kJ/mol

---

### YbAgGa2
Space group Pnma (No. 62), 16 atoms in the conventional cell
Cell: a = 6.896 Å, b = 4.300 Å, c = 10.274 Å
Yb ×4 at 0.2763 0.7500 0.8272
Ga ×4 at 0.2053 0.7500 0.5358
Ga ×4 at 0.4258 0.7500 0.1522
Ag ×4 at 0.0423 0.7500 0.0977
Volume 76.2 Å³ per formula unit, formation energy -186 kJ/mol

---

### Ag2ZnGa
Space group I4/mmm (No. 139), 8 atoms in the conventional cell
Cell: a = 4.480 Å, c = 6.308 Å
Zn ×2 at 0.0000 0.0000 0.0000
Ga ×2 at 0.0000 0.0000 0.5000
Ag ×4 at 0.0000 0.5000 0.7500
Volume 63.3 Å³ per formula unit, formation energy -8 kJ/mol
Same arrangement of atoms: Sr2HgSb

---

### GdAg3
Space group P6_3/mmc (No. 194), 8 atoms in the conventional cell
Cell: a = 6.285 Å, c = 4.796 Å
Gd ×2 at 0.6667 0.3333 0.2500
Ag ×6 at 0.3061 0.1530 0.7500
Volume 82.0 Å³ per formula unit, formation energy -61 kJ/mol
Same arrangement of atoms: HfNi3

---

### Gd3Ag
Space group P6_3/mmc (No. 194), 8 atoms in the conventional cell
Cell: a = 6.812 Å, c = 5.435 Å
Gd ×6 at 0.3444 0.1722 0.7500
Ag ×2 at 0.6667 0.3333 0.2500
Volume 109.2 Å³ per formula unit, formation energy -2 kJ/mol
Same arrangement of atoms: Mn3Os

---

### GdAg2
Space group I4/mmm (No. 139), 6 atoms in the conventional cell
Cell: a = 3.700 Å, c = 9.301 Å
Gd ×2 at 0.0000 0.0000 0.0000
Ag ×4 at 0.0000 0.0000 0.3261
Volume 63.6 Å³ per formula unit, formation energy -73 kJ/mol
Same arrangement of atoms: TaNi2, ErAu2, RuAl2, ReSi2

---

### GdAg
Space group Pm-3m (No. 221), 2 atoms in the conventional cell
Cell: a = 3.631 Å
Gd ×1 at 0.5000 0.5000 0.5000
Ag ×1 at 0.0000 0.0000 0.0000
Volume 47.9 Å³ per formula unit, formation energy -50 kJ/mol
Same arrangement of atoms: EuPb, LaCd, PrAu, MgY


## XAg2 in I4/mmm (No. 139): X = Gd, Tb, Dy, Ho, Er, Tm and Yb (±1.2 kcal/mol per atom)

| compound | a (Å) | c (Å) | X–Ag distance (Å) | formation energy from the elements (kcal/mol) |
| --- | --- | --- | --- | --- |
| GdAg2 | 3.700 | 9.301 | 3.03 | -17 |
| TbAg2 | 3.683 | 9.251 | 3.02 | -18 |
| DyAg2 | 3.670 | 9.217 | 3.02 | -19 |
| HoAg2 | 3.655 | 9.176 | 3.01 | -20 |
| ErAg2 | 3.644 | 9.139 | 3.01 | -21 |
| TmAg2 | 3.634 | 9.133 | 3.01 | -21 |
| YbAg2 | 3.657 | 9.536 | 3.08 | -14 |